# Relaxed crystal structures (calculated, ±3 kJ/mol per atom)

BaLaMnInO6
Space group F-43m (No. 216), 40 atoms in the conventional cell
Cell: a = 7.970 Å
Ba ×4 at 0.2500 0.2500 0.7500; neighbours 12 O at 2.82 Å
La ×4 at 0.2500 0.7500 0.7500; neighbours 12 O at 2.82 Å
Mn ×4 at 0.5000 0.5000 0.5000; neighbours 6 O at 1.89 Å
In ×4 at 0.0000 0.0000 0.0000; neighbours 6 O at 2.10 Å
O ×24 at 0.2630 0.5000 0.5000; neighbours 1 Mn at 1.89 Å, 1 In at 2.10 Å, 2 La at 2.82 Å, 2 Ba at 2.82 Å
Volume 126.6 Å³ per formula unit, formation energy -2547 kJ/mol

---

BaLa2In2O7
Space group P4_2/mnm (No. 136), 48 atoms in the conventional cell
Cell: a = 5.900 Å, c = 20.705 Å
Ba ×4 at 0.7416 0.2584 0.5000; neighbours 12 O at 2.75–3.48 Å
La ×8 at 0.2739 0.7261 0.3159; neighbours 7 O at 2.32–2.69 Å
In ×8 at 0.2424 0.2424 0.6008; neighbours 6 O at 2.10–2.33 Å
O ×4 at 0.5000 0.5000 0.5915; neighbours 2 In at 2.16 Å, 2 La at 2.69 Å, 2 Ba at 2.77 Å
O ×4 at 0.5000 0.5000 0.8683; neighbours 2 In at 2.12 Å, 2 La at 2.53 Å, 2 Ba at 3.48 Å
O ×8 at 0.0000 0.5000 0.1127; neighbours 2 In at 2.10 Å, 2 La at 2.56 Å, 2 Ba at 3.13 Å
O ×8 at 0.3125 0.3125 0.7095; neighbours 3 La at 2.32–2.51 Å, 1 In at 2.33 Å
O ×4 at 0.2961 0.7039 0.0000; neighbours 2 In at 2.11 Å, 4 Ba at 2.75–3.19 Å
Volume 180.2 Å³ per formula unit, formation energy -3347 kJ/mol

* * *

# Relaxed crystal structures (±1.2 kcal/mol per atom)

### Ba24In19N11
Space group P1 (No. 1), 54 atoms in the conventional cell
Cell: a = 10.377 Å, b = 10.590 Å, c = 18.123 Å, α = 106.57 °, β = 90.32 °, γ = 119.05 °
Ba ×1 at 0.5491 0.4572 0.3491; neighbours 3 N at 2.69–3.02 Å, 5 In at 3.69–4.09 Å, 8 Ba at 3.75–4.06 Å
Ba ×1 at 0.2245 0.4473 0.0307; neighbours 3 N at 2.63–2.94 Å, 5 In at 3.74–4.07 Å, 8 Ba at 3.78–4.03 Å
Ba ×1 at 0.2265 0.8102 0.0279; neighbours 3 N at 2.64–3.19 Å, 6 In at 3.63–3.93 Å, 7 Ba at 3.72–4.01 Å
Ba ×1 at 0.9135 0.4542 0.3442; neighbours 3 N at 2.61–2.92 Å, 5 In at 3.73–4.02 Å, 7 Ba at 3.79–3.97 Å
Ba ×1 at 0.0429 0.4483 0.8497; neighbours 3 N at 2.69–2.98 Å, 4 In at 3.70–4.02 Å, 8 Ba at 3.73–3.99 Å
Ba ×1 at 0.5952 0.1898 0.1565; neighbours 2 N at 2.64 Å, 6 In at 3.69–3.85 Å, 5 Ba at 3.97–4.01 Å
Ba ×1 at 0.9150 0.1970 0.4742; neighbours 3 N at 2.62–2.84 Å, 5 In at 3.70–3.93 Å, 7 Ba at 3.73–4.03 Å
Ba ×1 at 0.7250 0.4551 0.5295; neighbours 3 N at 2.67–2.75 Å, 4 In at 3.71–4.02 Å, 8 Ba at 3.75–4.01 Å
Ba ×1 at 0.9093 0.8120 0.3491; neighbours 3 N at 2.70–3.08 Å, 8 Ba at 3.74–4.03 Å, 6 In at 3.74–3.97 Å
Ba ×1 at 0.5832 0.8075 0.0277; neighbours 3 N at 2.64–3.15 Å, 6 In at 3.64–3.93 Å, 8 Ba at 3.72–4.01 Å
Ba ×1 at 0.7278 0.8111 0.5298; neighbours 3 N at 2.75–2.80 Å, 8 Ba at 3.73–4.04 Å, 4 In at 3.76–4.01 Å
Ba ×1 at 0.5854 0.5643 0.1608; neighbours 2 N at 2.59–2.61 Å, 5 In at 3.71–3.89 Å, 5 Ba at 3.85–4.01 Å
Ba ×1 at 0.4018 0.4474 0.8483; neighbours 3 N at 2.69–3.03 Å, 4 In at 3.71–3.99 Å, 8 Ba at 3.73–3.99 Å
Ba ×1 at 0.2807 0.2045 0.4751; neighbours 3 N at 2.73–2.81 Å, 5 In at 3.70–3.99 Å, 8 Ba at 3.76–4.06 Å
Ba ×1 at 0.3970 0.1776 0.9607; neighbours 2 N at 2.63–2.66 Å, 5 In at 3.67–3.80 Å, 5 Ba at 3.94–3.99 Å
Ba ×1 at 0.0976 0.2017 0.6537; neighbours 3 N at 2.76–2.80 Å, 4 In at 3.69–4.04 Å, 8 Ba at 3.73–4.02 Å
Ba ×1 at 0.3986 0.8003 0.8466; neighbours 3 N at 2.73–2.97 Å, 4 In at 3.66–4.08 Å, 8 Ba at 3.75–3.96 Å
Ba ×1 at 0.0894 0.8161 0.5299; neighbours 3 N at 2.67–2.81 Å, 7 Ba at 3.73–4.03 Å, 4 In at 3.75–3.96 Å
Ba ×1 at 0.2842 0.5625 0.4726; neighbours 3 N at 2.62–2.76 Å, 8 Ba at 3.75–4.01 Å, 4 In at 3.79–4.01 Å
Ba ×1 at 0.9836 0.5644 0.1594; neighbours 2 N at 2.60 Å, 5 In at 3.70–3.91 Å, 4 Ba at 3.81–4.02 Å
Ba ×1 at 0.0953 0.5584 0.6558; neighbours 3 N at 2.62–2.81 Å, 7 Ba at 3.75–3.97 Å, 4 In at 3.78–4.02 Å
Ba ×1 at 0.7785 0.1764 0.9606; neighbours 2 N at 2.62–2.67 Å, 5 In at 3.67–3.79 Å, 6 Ba at 3.94–4.03 Å
Ba ×1 at 0.7771 0.5555 0.9647; neighbours 2 N at 2.62 Å, 5 In at 3.72–3.87 Å, 4 Ba at 3.87–4.00 Å
Ba ×1 at 0.4566 0.5584 0.6534; neighbours 3 N at 2.74–2.80 Å, 8 Ba at 3.75–4.04 Å, 4 In at 3.77–4.05 Å
In ×1 at 0.2398 0.1905 0.1485; neighbours 5 In at 3.00–3.18 Å, 6 Ba at 3.69–4.09 Å
In ×1 at 0.0976 0.1944 0.2953; neighbours 5 In at 3.05–3.19 Å, 6 Ba at 3.71–4.05 Å
In ×1 at 0.9941 0.9893 0.9951; neighbours 6 In at 3.03–3.21 Å, 6 Ba at 3.78–4.07 Å
In ×1 at 0.2569 0.0053 0.2509; neighbours 6 In at 3.08–3.19 Å, 6 Ba at 3.79–4.03 Å
In ×1 at 0.9495 0.1881 0.1472; neighbours 5 In at 3.00–3.16 Å, 6 Ba at 3.69–4.02 Å
In ×1 at 0.9455 0.8882 0.1485; neighbours 6 In at 3.16–3.21 Å, 6 Ba at 3.70–3.93 Å
In ×1 at 0.7492 0.0031 0.2497; neighbours 6 In at 3.08–3.19 Å, 6 Ba at 3.78–4.01 Å
In ×1 at 0.7401 0.1985 0.6518; neighbours 3 In at 2.96–3.03 Å, 6 Ba at 3.69–4.02 Å
In ×1 at 0.5581 0.1135 0.3502; neighbours 5 In at 3.07–3.19 Å, 6 Ba at 3.69–3.98 Å
In ×1 at 0.5507 0.8195 0.3512; neighbours 4 In at 2.88–3.10 Å, 6 Ba at 3.76–4.01 Å
In ×1 at 0.5960 0.1962 0.7940; neighbours 3 In at 2.97–2.99 Å, 6 Ba at 3.67–4.08 Å
In ×1 at 0.4559 0.2013 0.6523; neighbours 3 In at 2.96–3.05 Å, 6 Ba at 3.70–4.02 Å
In ×1 at 0.4062 0.8108 0.2007; neighbours 5 In at 3.06–3.19 Å, 6 Ba at 3.63–3.85 Å
In ×1 at 0.2752 0.8228 0.3528; neighbours 4 In at 2.88–3.09 Å, 6 Ba at 3.74–4.00 Å
In ×1 at 0.4567 0.9145 0.6540; neighbours 3 In at 2.98–3.05 Å, 6 Ba at 3.77–3.98 Å
In ×1 at 0.0478 0.0979 0.8512; neighbours 4 In at 2.92–3.17 Å, 6 Ba at 3.71–4.00 Å
In ×1 at 0.0460 0.7998 0.8514; neighbours 4 In at 2.96–3.15 Å, 6 Ba at 3.64–3.94 Å
In ×1 at 0.9078 0.8195 0.7152; neighbours 3 In at 2.92–2.96 Å, 6 Ba at 3.79–4.05 Å
In ×1 at 0.7503 0.7985 0.8503; neighbours 4 In at 2.95–3.17 Å, 6 Ba at 3.66–3.96 Å
N ×1 at 0.5155 0.0327 0.0054; neighbours 6 Ba at 2.64–2.97 Å
N ×1 at 0.1809 0.3877 0.5600; neighbours 6 Ba at 2.62–2.79 Å
N ×1 at 0.0022 0.0031 0.4993; neighbours 6 Ba at 2.71–2.80 Å
N ×1 at 0.8243 0.6243 0.4358; neighbours 6 Ba at 2.61–2.80 Å
N ×1 at 0.7495 0.4892 0.2273; neighbours 6 Ba at 2.60–3.08 Å
N ×1 at 0.0026 0.5072 0.4990; neighbours 6 Ba at 2.75–2.84 Å
N ×1 at 0.5059 0.5085 0.4988; neighbours 6 Ba at 2.69–2.81 Å
N ×1 at 0.3119 0.6252 0.9433; neighbours 6 Ba at 2.63–2.75 Å
N ×1 at 0.2494 0.5011 0.7524; neighbours 6 Ba at 2.69–2.76 Å
N ×1 at 0.5166 0.4762 0.0100; neighbours 6 Ba at 2.59–3.15 Å
N ×1 at 0.9589 0.4741 0.0082; neighbours 6 Ba at 2.60–3.19 Å
Volume 1643.9 Å³ per formula unit, formation energy -544 kcal/mol

### Ba3In2N4
Space group C2/c (No. 15), 36 atoms in the conventional cell
Cell: a = 12.093 Å, b = 9.453 Å, c = 6.222 Å, β = 91.63 °
Ba ×8 at 0.6169 0.3622 0.0577; neighbours 6 N at 2.72–3.40 Å
Ba ×4 at 0.5000 0.1037 0.7500; neighbours 6 N at 2.77–2.92 Å
In ×8 at 0.2938 0.8820 0.5891; neighbours 4 N at 2.19–2.28 Å
N ×8 at 0.6198 0.3199 0.5158; neighbours 2 In at 2.22–2.28 Å, 5 Ba at 2.88–3.40 Å
N ×8 at 0.3373 0.9192 0.9287; neighbours 2 In at 2.19 Å, 4 Ba at 2.72–2.88 Å
Volume 177.7 Å³ per formula unit, formation energy -84 kcal/mol

### Ba19In9N9
Space group C2/m (No. 12), 148 atoms in the conventional cell
Cell: a = 57.211 Å, b = 7.894 Å, c = 10.049 Å, β = 96.94 °
Ba ×4 at 0.4413 0.5000 0.6305; neighbours 3 N at 2.72–3.05 Å, 8 Ba at 3.64–4.17 Å, 4 In at 3.67–3.95 Å
Ba ×8 at 0.0643 0.2291 0.6864; neighbours 3 N at 2.72–2.76 Å, 7 Ba at 3.54–4.06 Å, 3 In at 3.85–3.98 Å
Ba ×4 at 0.2518 0.5000 0.4977; neighbours 5 N at 2.58–3.00 Å, 12 Ba at 3.77–4.09 Å
Ba ×4 at 0.2883 0.5000 0.8638; neighbours 3 N at 2.65–2.67 Å, 9 Ba at 3.77–4.01 Å, 2 In at 3.96 Å
Ba ×4 at 0.3585 0.5000 0.8114; neighbours 2 N at 2.55–2.61 Å, 4 In at 3.60–3.97 Å, 7 Ba at 3.62–4.05 Å
Ba ×8 at 0.1908 0.7610 0.4447; neighbours 3 N at 2.64–2.82 Å, 10 Ba at 3.50–4.22 Å, 2 In at 3.84–4.46 Å
Ba ×8 at 0.1182 0.2256 0.4571; neighbours 3 N at 2.71–2.94 Å, 9 Ba at 3.56–4.33 Å, 4 In at 4.04–4.39 Å
Ba ×8 at 0.2322 0.7544 0.8217; neighbours 4 N at 2.63–3.00 Å, 11 Ba at 3.65–4.22 Å, 2 In at 4.37–4.43 Å
Ba ×4 at 0.3285 0.5000 0.2963; neighbours 2 N at 2.47–2.71 Å, 7 Ba at 3.50–4.10 Å, 4 In at 3.60–3.97 Å
Ba ×4 at 0.5000 0.7320 0.5000; neighbours 2 N at 2.63 Å, 5 Ba at 3.66–4.17 Å, 4 In at 3.80–4.17 Å
Ba ×8 at 0.4185 0.2576 0.9223; neighbours 2 N at 2.61–2.66 Å, 5 In at 3.62–4.12 Å, 8 Ba at 3.83–4.13 Å
Ba ×4 at 0.3854 0.5000 0.1744; neighbours 2 N at 2.56–2.61 Å, 8 Ba at 3.54–4.14 Å, 4 In at 3.74–3.95 Å
Ba ×4 at 0.0244 0.0000 0.8716; neighbours 2 N at 2.70–2.73 Å, 5 Ba at 3.60–4.12 Å, 6 In at 3.64–3.96 Å
Ba ×4 at 0.2133 0.5000 0.1455; neighbours 3 N at 2.65–2.78 Å, 3 In at 3.63–4.30 Å, 9 Ba at 3.65–4.08 Å
In ×4 at 0.1382 0.5000 0.1506; neighbours 3 In at 2.93–3.23 Å, 9 Ba at 3.83–4.46 Å
In ×8 at 0.0228 0.3127 0.1657; neighbours 4 In at 2.96–3.06 Å, 5 Ba at 3.62–3.86 Å
In ×4 at 0.1647 0.5000 0.7137; neighbours 3 In at 2.95–3.11 Å, 8 Ba at 3.84–4.37 Å
In ×8 at 0.3380 0.1976 0.0398; neighbours 4 In at 2.93–3.12 Å, 6 Ba at 3.60–4.43 Å
In ×4 at 0.1175 0.5000 0.8370; neighbours 4 In at 3.11–3.23 Å, 8 Ba at 3.87–4.39 Å
In ×4 at 0.4766 0.0000 0.1006; neighbours 5 In at 3.03–3.55 Å, 6 Ba at 3.96–4.12 Å
In ×4 at 0.4447 0.0000 0.6349; neighbours 2 In at 2.96 Å, 10 Ba at 3.85–4.20 Å
N ×4 at 0.0932 0.0000 0.5865; neighbours 6 Ba at 2.56–2.76 Å
N ×8 at 0.2273 0.2457 0.3073; neighbours 6 Ba at 2.64–3.00 Å
N ×4 at 0.4021 0.5000 0.7598; neighbours 6 Ba at 2.61–2.94 Å
N ×4 at 0.0720 0.0000 0.8951; neighbours 6 Ba at 2.61–2.76 Å
N ×4 at 0.2531 0.5000 0.0121; neighbours 6 Ba at 2.63–2.93 Å
N ×4 at 0.0297 0.0000 0.6051; neighbours 6 Ba at 2.63–3.05 Å
N ×4 at 0.1540 0.0000 0.4405; neighbours 6 Ba at 2.55–2.82 Å
N ×4 at 0.2101 0.0000 0.6158; neighbours 6 Ba at 2.47–3.00 Å
Volume 1126.3 Å³ per formula unit, formation energy -460 kcal/mol

### NaBa2In
Space group Fm-3m (No. 225), 16 atoms in the conventional cell
Cell: a = 8.650 Å
Ba ×8 at 0.2500 0.2500 0.7500; neighbours 4 Na at 3.75 Å, 4 In at 3.75 Å, 6 Ba at 4.32 Å
Na ×4 at 0.0000 0.0000 0.5000; neighbours 8 Ba at 3.75 Å
In ×4 at 0.0000 0.0000 0.0000; neighbours 8 Ba at 3.75 Å
Volume 161.8 Å³ per formula unit, formation energy -23 kcal/mol

### NaBaIn2P3O12
Space group P2_13 (No. 198), 76 atoms in the conventional cell
Cell: a = 10.102 Å
Ba ×4 at 0.1911 0.3089 0.6911; neighbours 15 O at 2.80–3.54 Å
Na ×4 at 0.0772 0.0772 0.0772; neighbours 6 O at 2.46–3.02 Å
In ×4 at 0.0899 0.9101 0.4101; neighbours 6 O at 2.12–2.14 Å
In ×4 at 0.1706 0.6706 0.8294; neighbours 6 O at 2.10–2.13 Å
P ×12 at 0.0128 0.2233 0.3737; neighbours 4 O at 1.52–1.54 Å
O ×12 at 0.0164 0.0833 0.3127; neighbours 1 P at 1.54 Å, 1 In at 2.14 Å, 1 Na at 2.46 Å, 1 Ba at 3.46 Å
O ×12 at 0.0102 0.0832 0.7250; neighbours 1 P at 1.52 Å, 1 In at 2.10 Å, 2 Ba at 2.94–3.54 Å
O ×12 at 0.0452 0.8200 0.2256; neighbours 1 P at 1.52 Å, 1 In at 2.12 Å, 1 Ba at 2.99 Å, 1 Na at 3.02 Å
O ×12 at 0.0795 0.8482 0.7632; neighbours 1 P at 1.53 Å, 1 In at 2.13 Å, 1 Ba at 2.80 Å
Volume 257.7 Å³ per formula unit, formation energy -1137 kcal/mol

### Ba2InNbO6
Space group Fm-3m (No. 225), 40 atoms in the conventional cell
Cell: a = 8.252 Å
Ba ×8 at 0.7500 0.7500 0.7500; neighbours 12 O at 2.92 Å
Nb ×4 at 0.0000 0.0000 0.0000; neighbours 6 O at 1.98 Å
In ×4 at 0.5000 0.5000 0.5000; neighbours 6 O at 2.14 Å
O ×24 at 0.5000 0.2599 0.0000; neighbours 1 Nb at 1.98 Å, 1 In at 2.14 Å, 4 Ba at 2.92 Å
Volume 140.5 Å³ per formula unit, formation energy -683 kcal/mol

### BaInNbWO6
Space group F-43m (No. 216), 40 atoms in the conventional cell
Cell: a = 8.044 Å
Ba ×4 at 0.5000 0.5000 0.0000; neighbours 12 O at 2.84 Å
Nb ×4 at 0.7500 0.2500 0.7500; neighbours 6 O at 2.04 Å
In ×4 at 0.0000 0.5000 0.0000; neighbours 12 O at 2.84 Å
W ×4 at 0.7500 0.2500 0.2500; neighbours 6 O at 1.98 Å
O ×24 at 0.9965 0.7500 0.7500; neighbours 1 W at 1.98 Å, 1 Nb at 2.04 Å, 2 Ba at 2.84 Å, 2 In at 2.84 Å
Volume 130.1 Å³ per formula unit, formation energy -558 kcal/mol

### BaInZrNbO6
Space group F-43m (No. 216), 40 atoms in the conventional cell
Cell: a = 8.211 Å
Ba ×4 at 0.7500 0.7500 0.7500; neighbours 12 O at 2.90 Å
Zr ×4 at 0.0000 0.5000 0.5000; neighbours 6 O at 2.11 Å
Nb ×4 at 0.0000 0.5000 0.0000; neighbours 6 O at 2.00 Å
In ×4 at 0.7500 0.7500 0.2500; neighbours 12 O at 2.90 Å
O ×24 at 0.7568 0.0000 0.5000; neighbours 1 Nb at 2.00 Å, 1 Zr at 2.11 Å, 2 In at 2.90 Å, 2 Ba at 2.90 Å
Volume 138.4 Å³ per formula unit, formation energy -677 kcal/mol